# Relaxed crystal structures (computed, ±0.05 eV per atom)

### H7ClO3
Space group Cc (No. 9), 44 atoms in the conventional cell
Cell: a = 7.513 Å, b = 10.095 Å, c = 6.717 Å, β = 123.40 °
H ×4 at 0.3111 0.4971 0.4493; neighbours 1 O at 0.98 Å
H ×4 at 0.3028 0.3845 0.6008; neighbours 1 O at 0.98 Å
H ×4 at 0.7452 0.4310 0.2371; neighbours 1 O at 1.00 Å
H ×4 at 0.9994 0.4657 0.3818; neighbours 1 O at 1.01 Å
H ×4 at 0.2299 0.2818 0.2699; neighbours 1 O at 0.98 Å
H ×4 at 0.8121 0.5891 0.2807; neighbours 1 O at 1.06 Å
H ×4 at 0.8162 0.7506 0.1105; neighbours 1 O at 0.98 Å
Cl ×4 at 0.9904 0.1642 0.4749
O ×4 at 0.2235 0.4226 0.4405; neighbours 2 H at 0.98 Å
O ×4 at 0.8576 0.4930 0.3537; neighbours 3 H at 1.00–1.06 Å
O ×4 at 0.7330 0.7137 0.1688; neighbours 2 H at 0.98 Å
Volume 106.3 Å³ per formula unit, formation energy -11.67 eV per formula unit

### V6O5F8
Space group Pc (No. 7), 76 atoms in the conventional cell
Cell: a = 4.833 Å, b = 4.982 Å, c = 30.234 Å, β = 91.78 °
V ×2 at 0.2958 0.0367 0.9979; neighbours 3 F at 1.94–2.15 Å, 4 O at 2.01–2.07 Å
V ×2 at 0.2911 0.4696 0.7427; neighbours 5 F at 1.93–2.10 Å, 2 O at 2.03–2.06 Å
V ×2 at 0.2649 0.9483 0.3371; neighbours 3 O at 1.94–2.15 Å, 4 F at 1.97–2.18 Å
V ×2 at 0.3175 0.0254 0.6610; neighbours 3 O at 1.96–2.11 Å, 4 F at 1.96–2.21 Å
V ×2 at 0.2827 0.4659 0.9175; neighbours 4 O at 1.98–2.12 Å, 3 F at 2.00–2.17 Å
V ×2 at 0.3133 0.4566 0.5814; neighbours 3 F at 1.93–2.13 Å, 4 O at 2.01–2.06 Å
V ×2 at 0.6868 0.9639 0.9175; neighbours 4 O at 1.99–2.07 Å, 3 F at 2.00–2.14 Å
V ×2 at 0.7165 0.0408 0.0814; neighbours 3 F at 1.93–2.14 Å, 4 O at 2.00–2.12 Å
V ×2 at 0.6815 0.5259 0.8381; neighbours 3 O at 1.95–2.10 Å, 4 F at 1.95–2.21 Å
V ×2 at 0.7356 0.4484 0.1617; neighbours 3 O at 1.96–2.15 Å, 4 F at 1.99–2.19 Å
V ×2 at 0.7089 0.0307 0.2564; neighbours 5 F at 1.92–2.10 Å, 2 O at 2.03–2.05 Å
V ×2 at 0.7032 0.4640 0.4979; neighbours 3 F at 1.93–2.15 Å, 4 O at 2.02–2.06 Å
O ×2 at 0.4888 0.7594 0.7087; neighbours 4 V at 2.03–2.15 Å
O ×2 at 0.4739 0.2504 0.1230; neighbours 4 V at 1.96–2.06 Å
O ×2 at 0.4369 0.2457 0.3729; neighbours 4 V at 1.97–2.12 Å
O ×2 at 0.4478 0.2551 0.4565; neighbours 4 V at 1.98–2.07 Å
O ×2 at 0.5045 0.2913 0.0400; neighbours 4 V at 2.02–2.04 Å
O ×2 at 0.5354 0.7555 0.4570; neighbours 4 V at 1.99–2.06 Å
O ×2 at 0.5112 0.2090 0.5403; neighbours 4 V at 2.00–2.05 Å
O ×2 at 0.5675 0.7489 0.1256; neighbours 4 V at 1.99–2.12 Å
O ×2 at 0.5203 0.7475 0.3754; neighbours 4 V at 1.94–2.07 Å
O ×2 at 0.5129 0.2601 0.7905; neighbours 4 V at 2.03–2.15 Å
F ×2 at 0.0480 0.3483 0.9673; neighbours 3 V at 2.00–2.15 Å
F ×2 at 0.0163 0.4059 0.5381; neighbours 2 V at 1.93 Å
F ×2 at 0.0490 0.1213 0.8937; neighbours 3 V at 2.06–2.17 Å
F ×2 at 0.0799 0.1412 0.6090; neighbours 3 V at 2.00–2.12 Å
F ×2 at 0.0429 0.3767 0.8243; neighbours 2 V at 1.95–1.97 Å
F ×2 at 0.1155 0.3770 0.6828; neighbours 3 V at 2.03–2.12 Å
F ×2 at 0.0680 0.1298 0.7510; neighbours 2 V at 1.92–2.03 Å
F ×2 at 0.4130 0.2472 0.2909; neighbours 4 V at 2.09–2.21 Å
F ×2 at 0.5864 0.2519 0.7083; neighbours 4 V at 2.09–2.21 Å
F ×2 at 0.9319 0.3720 0.2502; neighbours 2 V at 1.93–2.02 Å
F ×2 at 0.8836 0.8779 0.8179; neighbours 3 V at 2.07–2.11 Å
F ×2 at 0.9596 0.1245 0.1776; neighbours 2 V at 1.96–1.99 Å
F ×2 at 0.9142 0.3712 0.3936; neighbours 3 V at 2.06–2.14 Å
F ×2 at 0.9554 0.3655 0.1085; neighbours 3 V at 2.00–2.14 Å
F ×2 at 0.0003 0.9056 0.5386; neighbours 2 V at 1.93 Å
F ×2 at 0.9388 0.8486 0.9678; neighbours 3 V at 2.00–2.15 Å
Volume 181.9 Å³ per formula unit, formation energy -53.74 eV per formula unit

### NaMg6HfO7
Space group P4mm (No. 99), 15 atoms in the conventional cell
Cell: a = 4.274 Å, c = 8.703 Å
Na ×1 at 0.5000 0.5000 0.9965; neighbours 6 O at 2.14–2.35 Å
Hf ×1 at 0.0000 0.0000 0.9950; neighbours 5 O at 2.14–2.27 Å
Mg ×1 at 0.5000 0.5000 0.4997; neighbours 6 O at 2.02–2.14 Å
Mg ×1 at 0.0000 0.0000 0.4949; neighbours 5 O at 2.08–2.14 Å
Mg ×2 at 0.0000 0.5000 0.7418; neighbours 4 O at 2.11–2.30 Å
Mg ×2 at 0.0000 0.5000 0.2581; neighbours 6 O at 2.10–2.19 Å
O ×1 at 0.5000 0.5000 0.7315; neighbours 5 Mg at 2.02–2.14 Å, 1 Na at 2.31 Å
O ×1 at 0.5000 0.5000 0.2663; neighbours 5 Mg at 2.03–2.14 Å, 1 Na at 2.35 Å
O ×1 at 0.0000 0.0000 0.2554; neighbours 5 Mg at 2.08–2.14 Å, 1 Hf at 2.27 Å
O ×2 at 0.0000 0.5000 0.0062; neighbours 2 Na at 2.14 Å, 2 Hf at 2.14 Å, 2 Mg at 2.19–2.30 Å
O ×2 at 0.0000 0.5000 0.4992; neighbours 6 Mg at 2.10–2.14 Å
Volume 159.0 Å³ per formula unit, formation energy -39.29 eV per formula unit

### PtN4I6
Space group P-1 (No. 2), 22 atoms in the conventional cell
Cell: a = 7.638 Å, b = 7.834 Å, c = 10.410 Å, α = 96.21 °, β = 97.77 °, γ = 102.00 °
Pt ×1 at 0.5000 0.5000 0.5000; neighbours 2 N at 1.94 Å, 2 I at 2.63 Å
Pt ×1 at 0.0000 0.0000 0.0000; neighbours 2 N at 1.93 Å, 2 I at 2.63 Å
I ×2 at 0.7046 0.3424 0.2520; neighbours 1 N at 2.05 Å
I ×2 at 0.7350 0.8454 0.2224; neighbours 1 N at 2.06 Å
I ×2 at 0.2708 0.8180 0.4472; neighbours 2 N at 1.93–1.99 Å
I ×2 at 0.7464 0.5800 0.9336; neighbours 2 N at 1.92–1.99 Å
I ×2 at 0.7978 0.7481 0.5742; neighbours 1 Pt at 2.63 Å
I ×2 at 0.2843 0.9067 0.1196; neighbours 1 Pt at 2.63 Å
N ×2 at 0.0739 0.2299 0.1044; neighbours 1 I at 1.92 Å, 1 Pt at 1.93 Å
N ×2 at 0.6657 0.6038 0.1070; neighbours 2 I at 1.99–2.06 Å
N ×2 at 0.7446 0.1486 0.3632; neighbours 2 I at 1.99–2.05 Å
N ×2 at 0.3866 0.6364 0.3827; neighbours 1 I at 1.93 Å, 1 Pt at 1.94 Å
Volume 298.8 Å³ per formula unit, formation energy 13.08 eV per formula unit

---

### PrH16N7O19
Space group Cc (No. 9), 172 atoms in the conventional cell
Cell: a = 11.014 Å, b = 8.777 Å, c = 17.636 Å, β = 103.45 °
Pr ×4 at 0.9257 0.0643 0.5748; neighbours 12 O at 2.53–2.70 Å
H ×4 at 0.2090 0.1447 0.6001; neighbours 1 O at 0.97 Å
H ×4 at 0.2095 0.9717 0.6164; neighbours 1 O at 0.98 Å
H ×4 at 0.6379 0.1383 0.5456; neighbours 1 O at 0.97 Å
H ×4 at 0.6429 0.9661 0.5278; neighbours 1 O at 0.97 Å
H ×4 at 0.6133 0.2453 0.7390; neighbours 1 O at 0.97 Å
H ×4 at 0.7279 0.1375 0.7427; neighbours 1 O at 0.97 Å
H ×4 at 0.3215 0.1600 0.7935; neighbours 1 O at 0.96 Å
H ×4 at 0.2048 0.1152 0.7300; neighbours 1 O at 0.97 Å
H ×4 at 0.6712 0.1865 0.3230; neighbours 1 N at 1.03 Å
H ×4 at 0.6437 0.9964 0.3211; neighbours 1 N at 1.03 Å
H ×4 at 0.5360 0.1181 0.3338; neighbours 1 N at 1.02 Å
H ×4 at 0.6627 0.0931 0.4052; neighbours 1 N at 1.02 Å
H ×4 at 0.2177 0.1942 0.3587; neighbours 1 N at 1.03 Å
H ×4 at 0.1419 0.0753 0.4082; neighbours 1 N at 1.03 Å
H ×4 at 0.2266 0.0047 0.3490; neighbours 1 N at 1.04 Å
H ×4 at 0.2965 0.0882 0.4334; neighbours 1 N at 1.02 Å
N ×4 at 0.6294 0.0986 0.3462; neighbours 4 H at 1.02–1.03 Å
N ×4 at 0.2207 0.0921 0.3877; neighbours 4 H at 1.02–1.04 Å
N ×4 at 0.4097 0.8394 0.6749; neighbours 3 O at 1.22–1.27 Å
N ×4 at 0.4482 0.8188 0.4619; neighbours 3 O at 1.23–1.27 Å
N ×4 at 0.4416 0.4109 0.4219; neighbours 3 O at 1.22–1.27 Å
N ×4 at 0.4182 0.2123 0.5693; neighbours 3 O at 1.23–1.26 Å
N ×4 at 0.9213 0.9425 0.7362; neighbours 3 O at 1.22–1.27 Å
O ×4 at 0.1617 0.0647 0.6184; neighbours 2 H at 0.97 Å, 1 Pr at 2.53 Å
O ×4 at 0.6890 0.0612 0.5284; neighbours 2 H at 0.97 Å, 1 Pr at 2.54 Å
O ×4 at 0.5071 0.7607 0.6821; neighbours 1 N at 1.26 Å, 1 Pr at 2.56 Å
O ×4 at 0.3183 0.8048 0.6189; neighbours 1 N at 1.27 Å, 1 Pr at 2.62 Å
O ×4 at 0.4021 0.9435 0.7196; neighbours 1 N at 1.22 Å
O ×4 at 0.5358 0.7946 0.5214; neighbours 1 N at 1.27 Å, 1 Pr at 2.64 Å
O ×4 at 0.3479 0.7473 0.4579; neighbours 1 N at 1.26 Å, 1 Pr at 2.60 Å
O ×4 at 0.4615 0.9077 0.4108; neighbours 1 N at 1.23 Å
O ×4 at 0.0233 0.0037 0.4577; neighbours 1 N at 1.27 Å, 1 Pr at 2.60 Å
O ×4 at 0.8413 0.9052 0.4447; neighbours 1 N at 1.26 Å, 1 Pr at 2.66 Å
O ×4 at 0.4602 0.3302 0.3694; neighbours 1 N at 1.22 Å
O ×4 at 0.5189 0.2807 0.5692; neighbours 1 N at 1.26 Å, 1 Pr at 2.70 Å
O ×4 at 0.3326 0.2888 0.5882; neighbours 1 N at 1.26 Å, 1 Pr at 2.66 Å
O ×4 at 0.4028 0.0779 0.5504; neighbours 1 N at 1.23 Å
O ×4 at 0.5156 0.4261 0.7075; neighbours 1 N at 1.26 Å, 1 Pr at 2.62 Å
O ×4 at 0.8345 0.0250 0.6975; neighbours 1 N at 1.27 Å, 1 Pr at 2.61 Å
O ×4 at 0.4146 0.3810 0.7971; neighbours 1 N at 1.22 Å
O ×4 at 0.6710 0.1768 0.7725; neighbours 2 H at 0.97 Å
O ×4 at 0.2330 0.1422 0.7846; neighbours 2 H at 0.96 Å
Volume 414.5 Å³ per formula unit, formation energy -36.30 eV per formula unit

### BaSnF4
Space group P4/nmm (No. 129), 12 atoms in the conventional cell, origin choice 2
Cell: a = 4.308 Å, c = 10.926 Å
Ba ×2 at 0.2500 0.2500 0.6350; neighbours 13 F at 2.61–3.52 Å
Sn ×2 at 0.2500 0.2500 0.1244; neighbours 5 F at 2.06–2.25 Å
F ×4 at 0.2500 0.7500 0.8160; neighbours 2 Sn at 2.25 Å, 2 Ba at 2.92 Å
F ×2 at 0.2500 0.7500 0.5000; neighbours 4 Ba at 2.61 Å
F ×2 at 0.2500 0.2500 0.3126; neighbours 1 Sn at 2.06 Å, 5 Ba at 3.10–3.52 Å
Volume 101.4 Å³ per formula unit, formation energy -19.87 eV per formula unit

### CoFe3N
Space group Pm-3m (No. 221), 5 atoms in the conventional cell
Cell: a = 3.778 Å
Fe ×3 at 0.5000 0.0000 0.0000; neighbours 2 N at 1.89 Å, 4 Co at 2.67 Å, 8 Fe at 2.67 Å
Co ×1 at 0.5000 0.5000 0.5000; neighbours 12 Fe at 2.67 Å
N ×1 at 0.0000 0.0000 0.0000; neighbours 6 Fe at 1.89 Å
Volume 53.9 Å³ per formula unit, formation energy -0.08 eV per formula unit
Same arrangement of atoms: Fe3PtN, La3PbC, Pt3SnC, Ca3PbO